Crystal structures (calculated, ±3 kJ/mol per atom)

Rb2NaGaF6
Space group Fm-3m (No. 225), 40 atoms in the conventional cell
Cell: a = 8.332 Å
Rb ×8 at 0.2500 0.2500 0.7500; neighbours 12 F at 2.95 Å
Na ×4 at 0.5000 0.0000 0.0000; neighbours 6 F at 2.27 Å
Ga ×4 at 0.5000 0.5000 0.0000; neighbours 6 F at 1.89 Å
F ×24 at 0.7270 0.5000 0.0000; neighbours 1 Ga at 1.89 Å, 1 Na at 2.27 Å, 4 Rb at 2.95 Å
Volume 144.6 Å³ per formula unit, formation energy -3009 kJ/mol

Bi2O3
Space group Fd-3m (No. 227), 80 atoms in the conventional cell, origin choice 2
Cell: a = 11.179 Å
Bi ×32 at 0.9956 0.4956 0.7544; neighbours 6 O at 2.09–2.81 Å
O ×48 at 0.6250 0.6250 0.4270; neighbours 4 Bi at 2.09–2.81 Å
Volume 87.3 Å³ per formula unit, formation energy -559 kJ/mol

MgCoEuO3
Space group Cm (No. 8), 12 atoms in the conventional cell
Cell: a = 11.292 Å, b = 3.294 Å, c = 4.181 Å, β = 111.57 °
Eu ×2 at 0.1689 0.0000 0.1637; neighbours 8 O at 2.63–2.70 Å
Mg ×2 at 0.9759 0.5000 0.4750; neighbours 5 O at 1.98–2.11 Å
Co ×2 at 0.3534 0.5000 0.8481; neighbours 5 O at 1.98–2.13 Å
O ×2 at 0.3658 0.5000 0.3687; neighbours 2 Mg at 2.01 Å, 2 Co at 2.06–2.13 Å, 2 Eu at 2.64 Å
O ×2 at 0.1648 0.5000 0.6700; neighbours 1 Co at 1.98 Å, 1 Mg at 1.98 Å, 4 Eu at 2.63–2.70 Å
O ×2 at 0.9708 0.5000 0.9745; neighbours 2 Co at 2.06 Å, 2 Mg at 2.07–2.11 Å, 2 Eu at 2.65 Å
Volume 72.3 Å³ per formula unit, formation energy -1399 kJ/mol

Li3MnF6
Space group P-1 (No. 2), 20 atoms in the conventional cell
Cell: a = 5.358 Å, b = 6.244 Å, c = 6.391 Å, α = 86.18 °, β = 83.36 °, γ = 85.55 °
Li ×2 at 0.2564 0.5485 0.9451; neighbours 6 F at 1.92–2.33 Å
Li ×2 at 0.9466 0.8018 0.5217; neighbours 4 F at 1.85–1.87 Å
Li ×2 at 0.4549 0.8779 0.2197; neighbours 5 F at 1.89–2.18 Å
Mn ×1 at 0.5000 0.5000 0.5000; neighbours 6 F at 1.85–2.08 Å
Mn ×1 at 0.0000 0.0000 0.0000; neighbours 6 F at 1.84–2.09 Å
F ×2 at 0.3285 0.9134 0.9058; neighbours 1 Mn at 1.84 Å, 3 Li at 1.89–2.33 Å
F ×2 at 0.9273 0.7131 0.0209; neighbours 1 Mn at 1.86 Å, 2 Li at 1.96–2.00 Å
F ×2 at 0.6143 0.7746 0.4736; neighbours 1 Mn at 1.86 Å, 2 Li at 1.86–1.97 Å
F ×2 at 0.1152 0.9670 0.3027; neighbours 3 Li at 1.87–1.89 Å, 1 Mn at 2.09 Å
F ×2 at 0.5766 0.4271 0.8089; neighbours 3 Li at 1.92–1.95 Å, 1 Mn at 2.08 Å
F ×2 at 0.1862 0.6030 0.6191; neighbours 2 Li at 1.85–2.16 Å, 1 Mn at 1.85 Å
Volume 105.7 Å³ per formula unit, formation energy -2914 kJ/mol

Crystal structure (±0.03 eV/atom)

### Li2FeV2O6
Space group P-1 (No. 2), 33 atoms in the conventional cell
Cell: a = 6.494 Å, b = 6.595 Å, c = 8.286 Å, α = 71.37 °, β = 70.86 °, γ = 82.94 °
Li ×2 at 0.6649 0.0045 0.8355; neighbours 6 O at 2.06–2.19 Å
Li ×2 at 0.6627 0.3359 0.5050; neighbours 6 O at 2.05–2.22 Å
Li ×2 at 0.0006 0.6623 0.8402; neighbours 6 O at 2.06–2.19 Å
V ×2 at 0.3441 0.6607 0.0017; neighbours 6 O at 1.92–2.01 Å, 1 V at 2.75 Å
V ×2 at 0.3282 0.3299 0.3368; neighbours 6 O at 1.87–2.00 Å
V ×2 at 0.3293 0.0035 0.6678; neighbours 6 O at 1.95–2.03 Å
Fe ×1 at 0.0000 0.0000 0.0000; neighbours 6 O at 1.97–2.05 Å
Fe ×2 at 0.9925 0.6752 0.3284; neighbours 6 O at 1.98–2.08 Å
O ×2 at 0.6776 0.3500 0.7539; neighbours 2 V at 1.96–2.00 Å, 1 Fe at 2.03 Å, 2 Li at 2.13–2.16 Å
O ×2 at 0.6687 0.0234 0.0872; neighbours 2 V at 1.98 Å, 1 Fe at 2.04 Å, 2 Li at 2.06–2.14 Å
O ×2 at 0.6693 0.6731 0.4302; neighbours 2 V at 1.93–2.03 Å, 1 Fe at 1.99 Å, 2 Li at 2.05–2.11 Å
O ×2 at 0.0110 0.0083 0.7580; neighbours 1 V at 1.95 Å, 2 Fe at 1.97 Å, 2 Li at 2.13–2.17 Å
O ×2 at 0.0305 0.6729 0.0768; neighbours 1 V at 1.92 Å, 2 Fe at 2.02–2.05 Å, 2 Li at 2.06–2.11 Å
O ×2 at 0.3571 0.6809 0.7509; neighbours 3 V at 1.93–2.02 Å, 2 Li at 2.19 Å
O ×2 at 0.0244 0.3495 0.4108; neighbours 1 V at 1.87 Å, 2 Fe at 2.04–2.08 Å, 2 Li at 2.16–2.22 Å
O ×2 at 0.3423 0.3399 0.0932; neighbours 3 V at 1.93–2.01 Å, 2 Li at 2.11–2.16 Å
O ×2 at 0.3497 0.0134 0.4198; neighbours 3 V at 1.97–2.00 Å, 2 Li at 2.19 Å
Volume 105.9 Å³ per formula unit, formation energy -2.262 eV/atom